Crystal structures (computed, ±5 kJ/mol per atom)

AgMo6Br13
Space group P-1 (No. 2), 40 atoms in the conventional cell
Cell: a = 9.136 Å, b = 9.360 Å, c = 14.260 Å, α = 95.68 °, β = 102.11 °, γ = 114.15 °
Ag ×2 at 0.0386 0.2719 0.7718; neighbours 4 Br at 2.63–2.79 Å
Mo ×2 at 0.4607 0.3154 0.4151; neighbours 5 Br at 2.58–2.70 Å, 4 Mo at 2.62–2.64 Å
Mo ×2 at 0.6328 0.4548 0.5993; neighbours 5 Br at 2.59–2.61 Å, 4 Mo at 2.63–2.64 Å
Mo ×2 at 0.5544 0.9918 0.8811; neighbours 5 Br at 2.56–2.71 Å, 4 Mo at 2.62–2.65 Å
Mo ×2 at 0.7005 0.0023 0.0636; neighbours 5 Br at 2.55–2.60 Å, 4 Mo at 2.62 Å
Mo ×2 at 0.6013 0.2220 0.0243; neighbours 5 Br at 2.57–2.60 Å, 4 Mo at 2.62–2.65 Å
Mo ×2 at 0.3130 0.3832 0.5402; neighbours 5 Br at 2.56–2.62 Å, 4 Mo at 2.62 Å
Br ×2 at 0.4088 0.1581 0.5541; neighbours 3 Mo at 2.59 Å
Br ×2 at 0.5211 0.4807 0.2809; neighbours 3 Mo at 2.57–2.60 Å
Br ×2 at 0.1477 0.2490 0.3617; neighbours 3 Mo at 2.56–2.59 Å
Br ×2 at 0.2535 0.7701 0.7965; neighbours 3 Mo at 2.60 Å
Br ×2 at 0.6556 0.7820 0.9244; neighbours 3 Mo at 2.55–2.59 Å
Br ×2 at 0.2248 0.6140 0.5263; neighbours 3 Mo at 2.59–2.61 Å
Br ×2 at 0.9546 0.7935 0.4107; neighbours 1 Mo at 2.62 Å, 1 Ag at 2.63 Å
Br ×2 at 0.7394 0.5321 0.0615; neighbours 1 Mo at 2.59 Å, 1 Ag at 2.68 Å
Br ×2 at 0.1492 0.7834 0.0296; neighbours 3 Mo at 2.57–2.60 Å
Br ×2 at 0.3861 0.0383 0.2962; neighbours 2 Mo at 2.70 Å
Br ×2 at 0.8220 0.4125 0.7476; neighbours 1 Mo at 2.61 Å, 1 Ag at 2.78 Å
Br ×2 at 0.0253 0.0077 0.8519; neighbours 1 Mo at 2.59 Å, 1 Ag at 2.79 Å
Br ×2 at 0.5424 0.7910 0.1559; neighbours 3 Mo at 2.59 Å
Volume 532.1 Å³ per formula unit, formation energy -1394 kJ/mol

C8H24N2O4Se
Space group P1 (No. 1), 78 atoms in the conventional cell
Cell: a = 7.708 Å, b = 7.727 Å, c = 13.455 Å, α = 73.43 °, β = 73.41 °, γ = 60.32 °
H: neighbours 1 C at 1.09 Å
C: neighbours 3 H at 1.09 Å, 1 N at 1.49 Å
Se: neighbours 4 O at 1.64 Å
N: neighbours 4 C at 1.49 Å
O: neighbours 1 Se at 1.64 Å
Volume 328.6 Å³ per formula unit, formation energy -1110 kJ/mol